## Relaxed crystal structures (computed, ±0.03 eV/atom)

### Li2CrS4
Space group C2/m (No. 12), 14 atoms in the conventional cell
Cell: a = 13.234 Å, b = 3.341 Å, c = 5.860 Å, β = 115.50 °
Li ×4 at 0.7902 0.5000 0.2515; neighbours 5 S at 2.45–2.59 Å
Cr ×2 at 0.0000 0.0000 0.0000; neighbours 6 S at 2.37–2.39 Å
S ×4 at 0.8626 0.5000 0.9308; neighbours 2 Cr at 2.37 Å, 3 Li at 2.45–2.48 Å
S ×4 at 0.9372 0.0000 0.5508; neighbours 1 S at 1.99 Å, 1 Cr at 2.39 Å, 2 Li at 2.59 Å
Volume 116.9 Å³ per formula unit, formation energy −0.918 eV/atom

---

### MgLu2Cr2O8
Space group P1 (No. 1), 13 atoms in the conventional cell
Cell: a = 5.774 Å, b = 5.791 Å, c = 6.117 Å, α = 116.21 °, β = 103.69 °, γ = 106.38 °
Lu ×1 at 0.7002 0.3379 0.0692; neighbours 8 O at 2.20–3.05 Å
Lu ×1 at 0.2690 0.6314 0.9294; neighbours 8 O at 2.20–3.04 Å
Mg ×1 at 0.2614 0.7575 0.4973; neighbours 6 O at 1.94–2.36 Å
Cr ×1 at 0.7905 0.8785 0.6341; neighbours 4 O at 1.72–1.84 Å
Cr ×1 at 0.2428 0.1539 0.3656; neighbours 4 O at 1.72–1.84 Å
O ×1 at 0.4523 0.1166 0.2046; neighbours 1 Cr at 1.73 Å, 2 Lu at 2.20–2.27 Å
O ×1 at 0.5415 0.6717 0.2905; neighbours 1 Cr at 1.81 Å, 2 Lu at 2.26–2.38 Å, 1 Mg at 2.31 Å
O ×1 at 0.0097 0.7376 0.6772; neighbours 1 Cr at 1.72 Å, 1 Mg at 2.03 Å, 2 Lu at 2.29–3.05 Å
O ×1 at 0.0518 0.7643 0.2038; neighbours 1 Cr at 1.84 Å, 1 Mg at 1.94 Å, 2 Lu at 2.32–2.34 Å
O ×1 at 0.3820 0.2531 0.7099; neighbours 1 Cr at 1.81 Å, 2 Lu at 2.25–2.38 Å, 1 Mg at 2.36 Å
O ×1 at 0.5616 0.8488 0.7958; neighbours 1 Cr at 1.84 Å, 1 Mg at 1.94 Å, 2 Lu at 2.32–2.34 Å
O ×1 at 0.9131 0.2481 0.7954; neighbours 1 Cr at 1.73 Å, 2 Lu at 2.20–2.27 Å
O ×1 at 0.0585 0.3296 0.3220; neighbours 1 Cr at 1.72 Å, 1 Mg at 2.02 Å, 2 Lu at 2.30–3.04 Å
Volume 159.8 Å³ per formula unit, formation energy −2.812 eV/atom

---

### MgLu2Cr2O8
Space group C2 (No. 5), 26 atoms in the conventional cell
Cell: a = 6.245 Å, b = 10.007 Å, c = 6.038 Å, β = 120.97 °
Lu ×2 at 0.0000 0.8726 0.0000; neighbours 8 O at 2.27–2.44 Å
Lu ×2 at 0.5000 0.6539 0.5000; neighbours 8 O at 2.18–2.48 Å
Mg ×2 at 0.0000 0.8670 0.5000; neighbours 6 O at 1.94–2.54 Å
Cr ×2 at 0.5000 0.8801 0.0000; neighbours 4 O at 1.75–1.77 Å
Cr ×2 at 0.0000 0.5994 0.5000; neighbours 4 O at 1.73–1.83 Å
O ×4 at 0.7815 0.0158 0.6644; neighbours 1 Cr at 1.73 Å, 2 Lu at 2.27–2.48 Å, 1 Mg at 2.54 Å
O ×4 at 0.7787 0.9714 0.1957; neighbours 1 Cr at 1.77 Å, 1 Mg at 1.94 Å, 2 Lu at 2.44 Å
O ×4 at 0.5984 0.7880 0.8228; neighbours 1 Cr at 1.75 Å, 2 Lu at 2.18–2.32 Å
O ×4 at 0.0868 0.7242 0.3376; neighbours 1 Cr at 1.83 Å, 1 Mg at 1.96 Å, 2 Lu at 2.35 Å
Volume 161.8 Å³ per formula unit, formation energy −2.796 eV/atom

---

### Mg2Lu3CrS8
Space group R-3m (No. 166), 42 atoms in the conventional cell
Cell: a = 7.618 Å, c = 18.401 Å
Lu ×9 at 0.8333 0.1667 0.6667; neighbours 6 S at 2.63–2.66 Å
Mg ×6 at 0.0000 0.0000 0.8748; neighbours 4 S at 2.39–2.47 Å
Cr ×3 at 0.6667 0.3333 0.8333; neighbours 6 S at 2.49 Å
S ×18 at 0.8199 0.1801 0.9120; neighbours 1 Mg at 2.47 Å, 1 Cr at 2.49 Å, 2 Lu at 2.66 Å
S ×6 at 0.6667 0.3333 0.5886; neighbours 1 Mg at 2.39 Å, 3 Lu at 2.63 Å
Volume 308.2 Å³ per formula unit, formation energy −1.894 eV/atom
Same arrangement of atoms: Mg2NiV3S8, Mg2TiV3S8, Mg2Al3VS8, Mg2SmTi3S8